# Crystal structures (calculated, machine-learned potential, ±0.03 eV per atom)

### PbCrO4
Space group P2_1/c (No. 14), 24 atoms in the conventional cell
Cell: a = 6.749 Å, b = 7.377 Å, c = 8.722 Å, β = 127.56 °
Cr ×4 at 0.1771 0.6633 0.7976; neighbours 4 O at 1.64–1.67 Å
Pb ×4 at 0.6773 0.6405 0.7818; neighbours 9 O at 2.48–3.08 Å
O ×4 at 0.8906 0.7109 0.6086; neighbours 1 Cr at 1.64 Å, 2 Pb at 2.53–2.70 Å
O ×4 at 0.1502 0.6004 0.9682; neighbours 1 Cr at 1.67 Å, 2 Pb at 2.48–2.57 Å
O ×4 at 0.3038 0.9970 0.2505; neighbours 1 Cr at 1.65 Å, 2 Pb at 2.57–2.70 Å
O ×4 at 0.3601 0.6563 0.3724; neighbours 1 Cr at 1.66 Å, 3 Pb at 2.50–3.08 Å
Volume 86.1 Å³ per formula unit, formation energy -9.55 eV per formula unit

### Pb5CrO8
Space group P2_1/c (No. 14), 112 atoms in the conventional cell
Cell: a = 14.751 Å, b = 11.665 Å, c = 11.481 Å, β = 90.42 °
Cr ×4 at 0.0682 0.6125 0.8420; neighbours 4 O at 1.63–1.67 Å
Cr ×4 at 0.5670 0.9064 0.3522; neighbours 4 O at 1.65–1.67 Å
Pb ×4 at 0.6871 0.4151 0.6150; neighbours 5 O at 2.32–2.93 Å
Pb ×4 at 0.5640 0.9456 0.8797; neighbours 5 O at 2.26–2.80 Å
Pb ×4 at 0.3119 0.2411 0.8865; neighbours 5 O at 2.22–2.88 Å
Pb ×4 at 0.6950 0.4225 0.1323; neighbours 5 O at 2.18–2.95 Å
Pb ×4 at 0.5629 0.2601 0.8977; neighbours 4 O at 2.23–2.98 Å
Pb ×4 at 0.1758 0.0766 0.6246; neighbours 5 O at 2.20–2.87 Å
Pb ×4 at 0.0620 0.9320 0.8876; neighbours 5 O at 2.27–3.02 Å
Pb ×4 at 0.1898 0.0889 0.1099; neighbours 5 O at 2.30–3.01 Å
Pb ×4 at 0.7969 0.2435 0.8885; neighbours 6 O at 2.21–3.04 Å
Pb ×4 at 0.0746 0.2540 0.8846; neighbours 6 O at 2.27–2.93 Å
O ×4 at 0.5685 0.5946 0.7073; neighbours 1 Cr at 1.67 Å, 4 Pb at 2.69–2.98 Å
O ×4 at 0.1544 0.7975 0.3598; neighbours 1 Cr at 1.66 Å, 4 Pb at 2.66–3.04 Å
O ×4 at 0.4457 0.5990 0.4948; neighbours 4 Pb at 2.25–2.33 Å
O ×4 at 0.0905 0.0065 0.4112; neighbours 1 Cr at 1.63 Å, 2 Pb at 2.82–2.87 Å
O ×4 at 0.4656 0.9514 0.3921; neighbours 1 Cr at 1.65 Å, 1 Pb at 2.41 Å
O ×4 at 0.3186 0.7271 0.9810; neighbours 4 Pb at 2.18–2.46 Å
O ×4 at 0.0578 0.5857 0.7010; neighbours 1 Cr at 1.66 Å, 4 Pb at 2.71–3.01 Å
O ×4 at 0.5857 0.7242 0.9017; neighbours 1 Cr at 1.65 Å, 2 Pb at 2.61–2.88 Å
O ×4 at 0.6833 0.9172 0.0058; neighbours 4 Pb at 2.22–2.32 Å
O ×4 at 0.1911 0.3334 0.2919; neighbours 3 Pb at 2.20–2.27 Å
O ×4 at 0.6744 0.3290 0.2981; neighbours 3 Pb at 2.22–2.26 Å
O ×4 at 0.8134 0.0855 0.9925; neighbours 4 Pb at 2.21–2.35 Å
O ×4 at 0.6489 0.5071 0.8975; neighbours 1 Cr at 1.66 Å, 2 Pb at 2.72–2.95 Å
O ×4 at 0.9730 0.8260 0.3884; neighbours 1 Cr at 1.67 Å, 2 Pb at 2.48–2.83 Å
O ×4 at 0.8049 0.7265 0.9881; neighbours 4 Pb at 2.20–2.43 Å
O ×4 at 0.9397 0.5948 0.5039; neighbours 4 Pb at 2.27–2.31 Å
Volume 247.0 Å³ per formula unit, formation energy -18.85 eV per formula unit

### Pb4CrSb3O13
Space group R3m (No. 160), 63 atoms in the conventional cell
Cell: a = 7.385 Å, c = 17.883 Å
Cr ×3 at 0.0000 0.0000 0.4993; neighbours 6 O at 1.99–2.03 Å
Sb ×9 at 0.1662 0.8338 0.3335; neighbours 6 O at 1.94–2.00 Å
Pb ×3 at 0.3333 0.6667 0.6642; neighbours 7 O at 2.26–2.62 Å
Pb ×9 at 0.4971 0.5029 0.5011; neighbours 7 O at 2.31–2.63 Å
O ×3 at 0.0000 0.0000 0.1238; neighbours 4 Pb at 2.26–2.31 Å
O ×9 at 0.8664 0.1336 0.5603; neighbours 1 Sb at 1.95 Å, 1 Cr at 2.03 Å, 2 Pb at 2.61 Å
O ×9 at 0.4655 0.5345 0.3568; neighbours 2 Sb at 2.00 Å, 2 Pb at 2.61 Å
O ×9 at 0.4642 0.5358 0.1056; neighbours 1 Sb at 1.94 Å, 1 Cr at 1.99 Å, 2 Pb at 2.63 Å
O ×9 at 0.8693 0.1307 0.3109; neighbours 2 Sb at 1.98 Å, 2 Pb at 2.61 Å
Volume 281.5 Å³ per formula unit, formation energy -33.96 eV per formula unit
Same arrangement of atoms: Pb4AlSb3O13, Pb4InSb3O13, Pb4Zr3TeO13, Pb4ScSb3O13